## Relaxed crystal structures (computed, machine-learned potential, ±1.2 kcal/mol per atom)

### SrLaFeBiO6
Space group F-43m (No. 216), 40 atoms in the conventional cell
Cell: a = 8.170 Å
Sr ×4; neighbours 12 O at 2.89 Å
La ×4; neighbours 12 O at 2.89 Å
Fe ×4; neighbours 6 O at 1.96 Å
Bi ×4; neighbours 6 O at 2.13 Å
O ×24; neighbours 1 Fe at 1.96 Å, 1 Bi at 2.13 Å, 2 La at 2.89 Å, 2 Sr at 2.89 Å
Volume 136.4 Å³ per formula unit, formation energy -506 kcal/mol

### ZnLaFeBiO6
Space group Pc (No. 7), 20 atoms in the conventional cell
Cell: a = 5.469 Å, b = 6.342 Å, c = 9.334 Å, β = 124.54 °
La ×2; neighbours 9 O at 2.39–3.05 Å
Zn ×2; neighbours 4 O at 1.94–2.24 Å
Fe ×2; neighbours 5 O at 1.87–2.01 Å
Bi ×2; neighbours 6 O at 2.06–2.88 Å
O ×2; neighbours 1 Zn at 1.94 Å, 1 Fe at 2.01 Å, 1 Bi at 2.23 Å, 1 La at 2.47 Å
O ×2; neighbours 1 Zn at 1.98 Å, 1 Bi at 2.18 Å, 2 La at 2.62–2.71 Å
O ×2; neighbours 1 Zn at 1.95 Å, 1 Fe at 2.01 Å, 2 La at 2.53–2.67 Å, 1 Bi at 2.88 Å
O ×2; neighbours 1 Fe at 1.99 Å, 1 Bi at 2.19 Å, 1 Zn at 2.24 Å, 2 La at 2.49–3.05 Å
O ×2; neighbours 1 Fe at 1.87 Å, 1 Bi at 2.18 Å, 1 La at 2.49 Å
O ×2; neighbours 1 Fe at 1.97 Å, 1 Bi at 2.06 Å, 1 La at 2.39 Å
Volume 133.3 Å³ per formula unit, formation energy -447 kcal/mol

### Li2Fe3BiO8
Space group R-3m (No. 166), 42 atoms in the conventional cell
Cell: a = 5.954 Å, c = 15.268 Å
Li ×6; neighbours 4 O at 2.00–2.08 Å
Fe ×9; neighbours 6 O at 1.99–2.05 Å
Bi ×3; neighbours 6 O at 2.09 Å
O ×6; neighbours 3 Fe at 1.99 Å, 1 Li at 2.08 Å
O ×18; neighbours 1 Li at 2.00 Å, 2 Fe at 2.05 Å, 1 Bi at 2.09 Å
Volume 156.3 Å³ per formula unit, formation energy -522 kcal/mol

### Lu6FeBi2
Space group P-62m (No. 189), 9 atoms in the conventional cell
Cell: a = 8.016 Å, c = 4.104 Å
Lu ×3; neighbours 2 Fe at 2.78 Å, 2 Bi at 3.14 Å, 10 Lu at 3.25–4.10 Å
Lu ×3; neighbours 1 Fe at 3.11 Å, 4 Bi at 3.22 Å, 12 Lu at 3.40–4.30 Å
Fe ×1; neighbours 9 Lu at 2.78–3.11 Å
Bi ×2; neighbours 9 Lu at 3.14–3.22 Å
Volume 228.4 Å³ per formula unit, formation energy -108 kcal/mol

### Mg14FeBi
Space group P-6m2 (No. 187), 16 atoms in the conventional cell
Cell: a = 6.314 Å, c = 10.183 Å
Mg ×3; neighbours 10 Mg at 3.04–3.20 Å, 2 Fe at 3.16 Å
Mg ×3; neighbours 10 Mg at 3.12–3.25 Å, 2 Bi at 3.16 Å
Mg ×6; neighbours 1 Fe at 3.01 Å, 10 Mg at 3.04–3.25 Å, 1 Bi at 3.23 Å
Mg ×2; neighbours 12 Mg at 3.12–3.16 Å
Fe ×1; neighbours 12 Mg at 3.01–3.16 Å
Bi ×1; neighbours 12 Mg at 3.16–3.23 Å
Volume 351.6 Å³ per formula unit, formation energy 17 kcal/mol

### Mg6FeBi
Space group Amm2 (No. 38), 16 atoms in the conventional cell
Cell: a = 4.984 Å, b = 6.407 Å, c = 10.752 Å
Mg ×4; neighbours 8 Mg at 3.08–3.25 Å, 2 Fe at 3.11–3.15 Å, 2 Bi at 3.12–3.14 Å
Mg ×4; neighbours 8 Mg at 2.95–3.45 Å, 2 Fe at 3.02 Å, 2 Bi at 3.15 Å
Mg ×2; neighbours 10 Mg at 3.00–3.26 Å, 2 Fe at 3.05 Å
Mg ×2; neighbours 10 Mg at 3.02–3.24 Å, 2 Bi at 3.12 Å
Fe ×2; neighbours 10 Mg at 3.02–3.15 Å, 2 Bi at 3.20 Å
Bi ×2; neighbours 10 Mg at 3.12–3.15 Å, 2 Fe at 3.20 Å
Volume 171.7 Å³ per formula unit, formation energy 20 kcal/mol

* * *

## Relaxed crystal structures (±0.03 eV per atom)

Mg14FeBiO16
Space group Pm (No. 6), 32 atoms in the conventional cell
Cell: a = 8.248 Å, b = 4.145 Å, c = 9.817 Å, β = 91.89 °
Mg ×1 at 0.0004 0.0000 0.4972; neighbours 6 O at 2.01–2.25 Å
Mg ×1 at 0.4925 0.0000 0.5124; neighbours 6 O at 2.02–2.12 Å
Mg ×1 at 0.7807 0.5000 0.9283; neighbours 5 O at 2.00–2.14 Å
Mg ×1 at 0.2320 0.5000 0.9793; neighbours 5 O at 2.07–2.43 Å
Mg ×1 at 0.7485 0.5000 0.5055; neighbours 6 O at 2.07–2.14 Å
Mg ×1 at 0.2441 0.5000 0.4842; neighbours 5 O at 2.02–2.08 Å
Mg ×1 at 0.0099 0.5000 0.7055; neighbours 5 O at 2.01–2.07 Å
Mg ×1 at 0.4984 0.5000 0.7336; neighbours 6 O at 2.08–2.19 Å
Mg ×1 at 0.9848 0.5000 0.2583; neighbours 6 O at 2.08–2.34 Å
Mg ×1 at 0.4918 0.5000 0.3042; neighbours 5 O at 2.02–2.07 Å
Mg ×1 at 0.7594 0.0000 0.7199; neighbours 6 O at 2.05–2.13 Å
Mg ×1 at 0.2523 0.0000 0.7237; neighbours 5 O at 2.01–2.14 Å
Mg ×1 at 0.7361 0.0000 0.2969; neighbours 5 O at 2.05–2.09 Å
Mg ×1 at 0.2435 0.0000 0.2601; neighbours 6 O at 2.03–2.41 Å
Fe ×1 at 0.9902 0.0000 0.0423; neighbours 5 O at 2.01–2.22 Å
Bi ×1 at 0.5417 0.0000 0.0289; neighbours 5 O at 2.23–2.74 Å
O ×1 at 0.0090 0.0000 0.7095; neighbours 5 Mg at 2.01–2.08 Å
O ×1 at 0.5008 0.0000 0.7183; neighbours 5 Mg at 2.02–2.13 Å
O ×1 at 0.9867 0.0000 0.2683; neighbours 5 Mg at 2.08–2.25 Å, 1 Fe at 2.22 Å
O ×1 at 0.4863 0.0000 0.3030; neighbours 5 Mg at 2.03–2.07 Å, 1 Bi at 2.74 Å
O ×1 at 0.7631 0.5000 0.7238; neighbours 6 Mg at 2.01–2.19 Å
O ×1 at 0.2457 0.5000 0.7644; neighbours 5 Mg at 2.01–2.12 Å
O ×1 at 0.7359 0.5000 0.2921; neighbours 5 Mg at 2.02–2.09 Å
O ×1 at 0.2447 0.5000 0.2752; neighbours 5 Mg at 2.05–2.14 Å
O ×1 at 0.9918 0.5000 0.0335; neighbours 3 Mg at 2.00–2.21 Å, 2 Fe at 2.07 Å
O ×1 at 0.5228 0.5000 0.9463; neighbours 3 Mg at 2.09–2.43 Å, 2 Bi at 2.23 Å
O ×1 at 0.0006 0.5000 0.4965; neighbours 6 Mg at 2.02–2.34 Å
O ×1 at 0.4923 0.5000 0.5128; neighbours 6 Mg at 2.05–2.17 Å
O ×1 at 0.7839 0.0000 0.9283; neighbours 1 Fe at 2.01 Å, 3 Mg at 2.05–2.07 Å, 1 Bi at 2.26 Å
O ×1 at 0.2362 0.0000 0.0362; neighbours 1 Fe at 2.03 Å, 3 Mg at 2.15–2.20 Å, 1 Bi at 2.52 Å
O ×1 at 0.7493 0.0000 0.5057; neighbours 6 Mg at 2.05–2.12 Å
O ×1 at 0.2445 0.0000 0.5059; neighbours 6 Mg at 2.01–2.41 Å
Volume 335.5 Å³ per formula unit, formation energy -86.38 eV per formula unit

Mg3Fe4Bi6O24
Space group P-1 (No. 2), 37 atoms in the conventional cell
Cell: a = 6.466 Å, b = 7.783 Å, c = 11.000 Å, α = 104.69 °, β = 97.58 °, γ = 109.07 °
Mg ×1 at 0.5000 0.0000 0.5000; neighbours 4 O at 1.94–2.14 Å
Mg ×2 at 0.4903 0.5202 0.7984; neighbours 5 O at 1.97–2.23 Å
Fe ×2 at 0.2365 0.6280 0.5902; neighbours 6 O at 1.91–2.13 Å
Fe ×2 at 0.9747 0.7763 0.9844; neighbours 6 O at 1.83–2.19 Å
Bi ×2 at 0.8695 0.3347 0.7279; neighbours 6 O at 1.97–2.24 Å
Bi ×2 at 0.8676 0.8151 0.6898; neighbours 6 O at 2.01–2.26 Å
Bi ×2 at 0.4009 0.0923 0.8912; neighbours 6 O at 1.99–2.36 Å
O ×2 at 0.7955 0.0281 0.6300; neighbours 2 Bi at 2.09–2.21 Å, 1 Mg at 2.14 Å
O ×2 at 0.5435 0.2737 0.7894; neighbours 1 Mg at 2.04 Å, 2 Bi at 2.08–2.24 Å
O ×2 at 0.6621 0.2754 0.5514; neighbours 1 Mg at 1.94 Å, 1 Fe at 1.99 Å, 1 Bi at 2.06 Å
O ×2 at 0.9228 0.6293 0.5452; neighbours 2 Fe at 2.01–2.03 Å, 1 Bi at 2.02 Å
O ×2 at 0.3594 0.2914 0.0287; neighbours 1 Mg at 1.97 Å, 1 Bi at 1.99 Å, 1 Fe at 2.02 Å
O ×2 at 0.8190 0.5307 0.2948; neighbours 1 Fe at 1.97 Å, 1 Mg at 1.99 Å, 1 Bi at 2.03 Å
O ×2 at 0.5374 0.6859 0.6795; neighbours 1 Fe at 1.91 Å, 1 Bi at 2.01 Å, 1 Mg at 2.04 Å
O ×2 at 0.9891 0.0138 0.1201; neighbours 2 Fe at 2.03–2.19 Å, 2 Bi at 2.07–2.36 Å
O ×2 at 0.7577 0.1075 0.2890; neighbours 2 Bi at 2.06–2.26 Å, 1 Fe at 2.13 Å
O ×2 at 0.9787 0.6408 0.0974; neighbours 1 Fe at 1.83 Å, 1 Bi at 1.97 Å
O ×2 at 0.8561 0.6102 0.7997; neighbours 1 Fe at 2.00 Å, 2 Bi at 2.12–2.22 Å, 1 Mg at 2.23 Å
O ×2 at 0.6970 0.1149 0.0033; neighbours 1 Fe at 1.98 Å, 2 Bi at 2.06–2.20 Å
Volume 491.9 Å³ per formula unit, formation energy -48.49 eV per formula unit

MgFeBiO3
Space group Pm (No. 6), 6 atoms in the conventional cell
Cell: a = 3.439 Å, b = 3.985 Å, c = 7.105 Å, β = 100.48 °
Mg ×1 at 0.4747 0.5000 0.3738; neighbours 4 O at 1.96–2.01 Å
Fe ×1 at 0.0418 0.0000 0.5515; neighbours 5 O at 1.88–2.01 Å
Bi ×1 at 0.9789 0.5000 0.9488; neighbours 2 O at 2.27 Å
O ×1 at 0.4911 0.0000 0.4132; neighbours 2 Fe at 1.97 Å, 2 Mg at 2.01 Å
O ×1 at 0.0257 0.5000 0.5095; neighbours 2 Mg at 1.96 Å, 2 Fe at 2.01 Å
O ×1 at 0.1049 0.0000 0.8202; neighbours 1 Fe at 1.88 Å, 2 Bi at 2.27 Å
Volume 95.8 Å³ per formula unit, formation energy -9.39 eV per formula unit

Mg14FeBiO16
Space group P4/mmm (No. 123), 32 atoms in the conventional cell
Cell: a = 8.585 Å, c = 4.308 Å
Mg ×2 at 0.0000 0.5000 0.0000; neighbours 6 O at 2.00–2.15 Å
Mg ×4 at 0.0000 0.2455 0.5000; neighbours 6 O at 2.11–2.18 Å
Mg ×4 at 0.5000 0.2337 0.5000; neighbours 6 O at 2.01–2.29 Å
Mg ×4 at 0.2382 0.2382 0.0000; neighbours 6 O at 2.05–2.25 Å
Fe ×1 at 0.0000 0.0000 0.0000; neighbours 6 O at 2.15–2.25 Å
Bi ×1 at 0.5000 0.5000 0.0000; neighbours 6 O at 2.15–2.29 Å
O ×4 at 0.2616 0.0000 0.0000; neighbours 5 Mg at 2.05–2.16 Å, 1 Fe at 2.25 Å
O ×4 at 0.2332 0.5000 0.0000; neighbours 5 Mg at 2.00–2.25 Å, 1 Bi at 2.29 Å
O ×4 at 0.2511 0.2511 0.5000; neighbours 6 Mg at 2.14–2.16 Å
O ×1 at 0.0000 0.0000 0.5000; neighbours 4 Mg at 2.11 Å, 2 Fe at 2.15 Å
O ×2 at 0.0000 0.5000 0.5000; neighbours 6 Mg at 2.01–2.18 Å
O ×1 at 0.5000 0.5000 0.5000; neighbours 2 Bi at 2.15 Å, 4 Mg at 2.29 Å
Volume 317.5 Å³ per formula unit, formation energy -86.08 eV per formula unit

Mg6FeBiO8
Space group P1 (No. 1), 16 atoms in the conventional cell
Cell: a = 4.123 Å, b = 4.123 Å, c = 11.177 Å, α = 88.60 °, β = 88.93 °, γ = 89.82 °
Mg ×1 at 0.5005 0.5020 0.0223; neighbours 6 O at 2.06–2.13 Å
Mg ×1 at 0.4983 0.4944 0.3978; neighbours 5 O at 2.02–2.12 Å
Mg ×1 at 0.0102 0.5121 0.8294; neighbours 5 O at 2.06–2.12 Å
Mg ×1 at 0.9926 0.4843 0.2201; neighbours 6 O at 2.06–2.25 Å
Mg ×1 at 0.5079 0.0147 0.8291; neighbours 5 O at 2.06–2.12 Å
Mg ×1 at 0.4857 0.9913 0.2201; neighbours 6 O at 2.06–2.24 Å
Fe ×1 at 0.9983 0.9999 0.0217; neighbours 6 O at 1.96–2.12 Å
Bi ×1 at 0.0638 0.0573 0.5345; neighbours 4 O at 2.18–2.92 Å
O ×1 at 0.0076 0.0118 0.8322; neighbours 4 Mg at 2.06 Å, 1 Fe at 2.12 Å
O ×1 at 0.9877 0.9867 0.1974; neighbours 1 Fe at 1.96 Å, 4 Mg at 2.07 Å
O ×1 at 0.5101 0.5146 0.8318; neighbours 5 Mg at 2.06–2.13 Å
O ×1 at 0.4924 0.4911 0.2129; neighbours 6 Mg at 2.06–2.13 Å
O ×1 at 0.0006 0.4999 0.0191; neighbours 2 Fe at 2.06 Å, 4 Mg at 2.06–2.25 Å
O ×1 at 0.9852 0.4567 0.4064; neighbours 3 Mg at 2.02–2.12 Å, 2 Bi at 2.18–2.91 Å
O ×1 at 0.4984 0.0022 0.0191; neighbours 2 Fe at 2.06 Å, 4 Mg at 2.06–2.24 Å
O ×1 at 0.4605 0.9810 0.4062; neighbours 3 Mg at 2.02–2.12 Å, 2 Bi at 2.18–2.92 Å
Volume 189.9 Å³ per formula unit, formation energy -38.90 eV per formula unit

MgFeBiO3
Space group I4mm (No. 107), 12 atoms in the conventional cell
Cell: a = 3.820 Å, c = 10.751 Å
Mg ×2 at 0.5000 0.5000 0.8588; neighbours 5 O at 2.02–2.10 Å
Fe ×2 at 0.0000 0.0000 0.7421; neighbours 5 O at 2.00–2.02 Å
Bi ×2 at 0.5000 0.5000 0.5465; neighbours 4 O at 2.70 Å
O ×4 at 0.5000 0.0000 0.7968; neighbours 2 Fe at 2.00 Å, 2 Mg at 2.02 Å
O ×2 at 0.0000 0.0000 0.5545; neighbours 1 Fe at 2.02 Å, 1 Mg at 2.10 Å, 4 Bi at 2.70 Å
Volume 78.4 Å³ per formula unit, formation energy -9.31 eV per formula unit

MgFe2BiSi2O9
Space group P1 (No. 1), 15 atoms in the conventional cell
Cell: a = 5.245 Å, b = 5.371 Å, c = 7.811 Å, α = 94.98 °, β = 107.57 °, γ = 98.58 °
Mg ×1 at 0.0995 0.3738 0.5286; neighbours 4 O at 1.94–2.01 Å
Fe ×1 at 0.6113 0.3537 0.0856; neighbours 4 O at 1.84–1.99 Å
Fe ×1 at 0.3633 0.8449 0.9280; neighbours 5 O at 1.92–2.15 Å
Si ×1 at 0.7265 0.6653 0.7188; neighbours 4 O at 1.59–1.68 Å
Si ×1 at 0.6018 0.1321 0.6518; neighbours 4 O at 1.59–1.69 Å
Bi ×1 at 0.0534 0.9312 0.2108; neighbours 5 O at 2.11–2.41 Å
O ×1 at 0.9111 0.2745 0.2660; neighbours 1 Fe at 1.90 Å, 1 Mg at 1.97 Å, 1 Bi at 2.15 Å
O ×1 at 0.2982 0.1434 0.0840; neighbours 2 Fe at 1.85–2.06 Å, 1 Bi at 2.11 Å
O ×1 at 0.5989 0.6940 0.1132; neighbours 2 Fe at 1.84–1.92 Å, 1 Bi at 2.39 Å
O ×1 at 0.9629 0.7186 0.9084; neighbours 1 Si at 1.59 Å, 1 Fe at 2.06 Å, 1 Bi at 2.41 Å
O ×1 at 0.6166 0.1502 0.8621; neighbours 1 Si at 1.61 Å, 2 Fe at 1.99–2.15 Å
O ×1 at 0.4101 0.6093 0.7096; neighbours 1 Si at 1.62 Å, 1 Mg at 1.98 Å, 1 Fe at 2.13 Å
O ×1 at 0.2977 0.0989 0.5205; neighbours 1 Si at 1.59 Å, 1 Mg at 1.94 Å, 1 Bi at 2.39 Å
O ×1 at 0.7790 0.3991 0.6147; neighbours 2 Si at 1.68 Å, 1 Mg at 2.01 Å
O ×1 at 0.7577 0.9053 0.6039; neighbours 2 Si at 1.64 Å
Volume 205.4 Å³ per formula unit, formation energy -33.52 eV per formula unit

NdMnFeBiO6
Space group P1 (No. 1), 20 atoms in the conventional cell
Cell: a = 4.001 Å, b = 7.679 Å, c = 7.762 Å, α = 90.46 °, β = 90.02 °, γ = 90.46 °
Nd ×1 at 0.7454 0.2032 0.7535; neighbours 12 O at 2.43–3.18 Å
Nd ×1 at 0.7733 0.6848 0.7462; neighbours 12 O at 2.34–3.22 Å
Mn ×1 at 0.2538 0.4471 0.9903; neighbours 6 O at 1.89–2.07 Å
Mn ×1 at 0.2467 0.9537 0.5064; neighbours 6 O at 1.91–2.06 Å
Fe ×1 at 0.2608 0.4395 0.5074; neighbours 6 O at 1.93–2.12 Å
Fe ×1 at 0.2529 0.9520 0.9939; neighbours 6 O at 1.93–2.04 Å
Bi ×1 at 0.8626 0.6515 0.2519; neighbours 5 O at 2.16–2.72 Å
Bi ×1 at 0.7625 0.1526 0.2521; neighbours 5 O at 2.18–2.65 Å
O ×1 at 0.1807 0.4213 0.2523; neighbours 1 Fe at 2.01 Å, 1 Mn at 2.07 Å, 2 Bi at 2.19–2.65 Å
O ×1 at 0.2340 0.0126 0.2485; neighbours 1 Fe at 2.03 Å, 1 Mn at 2.06 Å, 2 Bi at 2.18–2.36 Å
O ×1 at 0.2579 0.5166 0.7469; neighbours 1 Fe at 1.95 Å, 1 Mn at 1.97 Å, 4 Nd at 2.34–3.15 Å
O ×1 at 0.2625 0.8915 0.7527; neighbours 1 Fe at 1.93 Å, 1 Mn at 1.98 Å, 4 Nd at 2.51–3.18 Å
O ×1 at 0.2475 0.2078 0.9328; neighbours 1 Mn at 1.89 Å, 1 Fe at 2.02 Å, 2 Nd at 2.43 Å
O ×1 at 0.2100 0.7089 0.4579; neighbours 1 Mn at 1.92 Å, 1 Fe at 2.12 Å, 1 Bi at 2.16 Å, 2 Nd at 2.85–3.18 Å
O ×1 at 0.7454 0.9767 0.4909; neighbours 2 Mn at 2.01 Å, 1 Bi at 2.30 Å, 2 Nd at 2.67–3.01 Å
O ×1 at 0.7479 0.4535 0.9653; neighbours 2 Mn at 1.99–2.03 Å, 2 Nd at 2.47–2.52 Å, 1 Bi at 2.72 Å
O ×1 at 0.7474 0.9800 0.0087; neighbours 2 Fe at 1.99–2.04 Å, 1 Bi at 2.30 Å, 2 Nd at 2.63–3.04 Å
O ×1 at 0.7486 0.4520 0.5301; neighbours 2 Fe at 1.96–2.06 Å, 2 Nd at 2.44–2.59 Å, 1 Bi at 2.69 Å
O ×1 at 0.2464 0.1956 0.5675; neighbours 1 Mn at 1.91 Å, 1 Fe at 1.93 Å, 2 Nd at 2.46 Å
O ×1 at 0.2136 0.6991 0.0446; neighbours 1 Mn at 1.98 Å, 1 Fe at 1.99 Å, 1 Bi at 2.17 Å, 2 Nd at 2.91–3.22 Å
Volume 119.2 Å³ per formula unit, formation energy -21.65 eV per formula unit